## Solid-state reactions, energies at 0 K (computed, from a machine-learned potential)

3 Na2O + 2 K3N = 2 Na3N + 3 K2O   -5 ± 13 kcal/mol
6 CsCl + La2O3 = 3 Cs2O + 2 LaCl3   307 ± 7 kcal/mol
6 RbF + Al2Te3 = 3 Rb2Te + 2 AlF3   -103 ± 12 kcal/mol
2 RbCl + BeI2 = 2 RbI + BeCl2   -20 ± 1.2 kcal/mol
2 ZnS + ZrTe2 = 2 ZnTe + ZrS2   -9 ± 5 kcal/mol
2 RbI + ZnCl2 = 2 RbCl + ZnI2   -1 ± 1.2 kcal/mol
3 Rb2Se + 2 LuBr3 = 6 RbBr + Lu2Se3   -175 ± 12 kcal/mol
GaBr3 + YN = GaN + YBr3   -53 ± 5 kcal/mol
ZrTe2 + HfO2 = ZrO2 + HfTe2   8 ± 4 kcal/mol
BaO + ZnTe = BaTe + ZnO   -21 ± 3 kcal/mol

* * *

## Isostructural NaAO2, A = Ho, Er, Tm and Yb, R-3m (No. 166) (±0.7 kcal/mol per atom)

- NaHoO2: a 3.385 Å, c 16.464 Å, volume per formula unit 54.5 Å³, energy of formation -287 kcal/mol
- NaErO2: a 3.369 Å, c 16.451 Å, volume per formula unit 53.9 Å³, energy of formation -289 kcal/mol
- NaTmO2: a 3.351 Å, c 16.422 Å, volume per formula unit 53.2 Å³, energy of formation -290 kcal/mol
- NaYbO2: a 3.337 Å, c 16.388 Å, volume per formula unit 52.7 Å³, energy of formation -276 kcal/mol

* * *

## Solid-state reactions, energies at 0 K

Na2O + SrF2 -> 2 NaF + SrO   -1.04 ± 0.1 eV
BeBr2 + SrF2 -> BeF2 + SrBr2   -1.65 ± 0.04 eV

* * *

## Mixtures of solids and their lowest-energy products at 0 K

Na2O + 2 WO3 -> Na2W2O7   −73 ± 4 kcal/mol
Sm2S3 + Dy2S3: no products of lower energy found
BN + Hf3N4: no products of lower energy found
MgTe + Tb2Te3: no products of lower energy found

* * *

## Solid-state reactions, energies at 0 K

Na2O + 2 As2O5 = Na2As4O11
Formation energies (kcal/mol): Na2O −99; As2O5 −218; Na2As4O11 −631.
ΔE = 1×(−631) − 1×(−99) − 2×(−218) = −96 ± 7 kcal/mol

Cr2Se3 + FeSe = Cr2FeSe4
Formation energies (kcal/mol): Cr2Se3 −83; FeSe −14; Cr2FeSe4 −100.
ΔE = 1×(−100) − 1×(−83) − 1×(−14) = −3 ± 5 kcal/mol

PdO + 2 Sm2O3 = PdSm4O7
Formation energies (kcal/mol): PdO −27.0; Sm2O3 −434.5; PdSm4O7 −902.0.
ΔE = 1×(−902.0) − 1×(−27.0) − 2×(−434.5) ≈ −6 ± 5 kcal/mol

* * *

## Isostructural Na8JO3, J = N, P and As, P4/mmm (No. 123) (±0.03 eV/atom)

| compound | a (Å) | c (Å) | volume per formula unit (Å³) | J–Na distance (Å) | formation energy (eV/atom) |
| --- | --- | --- | --- | --- | --- |
| Na8NO3 | 5.604 | 5.513 | 173.1 | 2.45 | -0.934 |
| Na8PO3 | 5.910 | 5.749 | 200.8 | 2.69 | -0.975 |
| Na8AsO3 | 5.962 | 5.797 | 206.0 | 2.73 | -0.974 |

* * *

## Relaxed crystal structures (±3 kJ/mol per atom)

### NaSr3RuO6
Space group R-3c (No. 167), 66 atoms in the conventional cell
Cell: a = 9.579 Å, c = 11.473 Å
Na ×6; neighbours 6 O at 2.36 Å
Sr ×18; neighbours 8 O at 2.53–2.76 Å
Ru ×6; neighbours 6 O at 1.97 Å
O ×36; neighbours 1 Ru at 1.97 Å, 1 Na at 2.36 Å, 4 Sr at 2.53–2.76 Å
Volume 152.0 Å³ per formula unit, formation energy -2565 kJ/mol
Same arrangement of atoms: Sr3EuRhO6, Sr3SmRhO6, Rb3KCdCl6, LiCa3OsO6

---

### Na2S2O5
Space group P1 (No. 1), 54 atoms in the conventional cell
Cell: a = 5.525 Å, b = 5.984 Å, c = 24.729 Å, α = 93.92 °, β = 94.69 °, γ = 90.20 °
Na ×1; neighbours 6 O at 2.22–2.89 Å
Na ×1; neighbours 6 O at 2.26–2.69 Å
Na ×1; neighbours 6 O at 2.26–2.80 Å
Na ×1; neighbours 6 O at 2.30–2.92 Å
Na ×1; neighbours 6 O at 2.33–2.88 Å
Na ×1; neighbours 8 O at 2.31–2.97 Å
Na ×1; neighbours 5 O at 2.31–2.71 Å
Na ×1; neighbours 6 O at 2.26–2.55 Å
Na ×1; neighbours 5 O at 2.26–2.43 Å
Na ×1; neighbours 7 O at 2.36–2.82 Å
Na ×1; neighbours 5 O at 2.30–2.51 Å
Na ×1; neighbours 8 O at 2.30–3.01 Å
S ×1; neighbours 2 O at 1.49 Å, 1 S at 2.20 Å
S ×1; neighbours 2 O at 1.51 Å, 1 S at 2.26 Å
S ×1; neighbours 2 O at 1.52 Å, 1 S at 2.32 Å
S ×1; neighbours 3 O at 1.46 Å, 1 S at 2.20 Å
S ×1; neighbours 2 O at 1.50 Å, 1 S at 2.26 Å
S ×1; neighbours 2 O at 1.48–1.50 Å, 1 S at 2.32 Å
S ×1; neighbours 2 O at 1.50 Å, 1 S at 2.32 Å
S ×1; neighbours 2 O at 1.50 Å, 1 S at 2.28 Å
S ×1; neighbours 2 O at 1.50 Å, 1 S at 2.18 Å
S ×1; neighbours 2 O at 1.50–1.60 Å, 1 S at 2.32 Å
S ×1; neighbours 2 O at 1.48–1.60 Å, 1 S at 2.28 Å
S ×1; neighbours 3 O at 1.45–1.47 Å, 1 S at 2.18 Å
O ×1; neighbours 1 S at 1.50 Å, 3 Na at 2.41–2.47 Å
O ×1; neighbours 1 S at 1.51 Å, 3 Na at 2.34–2.43 Å
O ×1; neighbours 1 S at 1.52 Å, 3 Na at 2.30–2.47 Å
O ×1; neighbours 1 S at 1.46 Å, 2 Na at 2.26–2.55 Å
O ×1; neighbours 1 S at 1.48 Å, 1 Na at 2.22 Å
O ×1; neighbours 1 S at 1.50 Å, 2 Na at 2.31–2.43 Å
O ×1; neighbours 1 S at 1.49 Å, 3 Na at 2.26–2.88 Å
O ×1; neighbours 1 S at 1.52 Å, 3 Na at 2.30–2.55 Å
O ×1; neighbours 1 S at 1.52 Å, 3 Na at 2.35–2.49 Å
O ×1; neighbours 1 O at 1.21 Å, 3 Na at 2.69–2.97 Å
O ×1; neighbours 1 S at 1.51 Å, 3 Na at 2.34–2.51 Å
O ×1; neighbours 1 S at 1.50 Å, 3 Na at 2.33–2.82 Å
O ×1; neighbours 1 S at 1.50 Å, 3 Na at 2.52–2.57 Å
O ×1; neighbours 1 S at 1.46 Å, 2 Na at 2.54 Å
O ×1; neighbours 1 O at 1.21 Å, 2 Na at 2.61–2.63 Å
O ×1; neighbours 1 O at 1.51 Å, 2 Na at 2.31–2.42 Å
O ×1; neighbours 1 O at 1.51 Å, 3 Na at 2.30–2.92 Å
O ×1; neighbours 1 S at 1.46 Å, 2 Na at 2.26–2.50 Å
O ×1; neighbours 1 O at 1.51 Å, 1 S at 1.60 Å, 2 Na at 2.53–2.80 Å
O ×1; neighbours 1 S at 1.47 Å, 2 Na at 2.27–2.49 Å
O ×1; neighbours 1 O at 1.51 Å, 1 S at 1.60 Å, 2 Na at 2.71–2.89 Å
O ×1; neighbours 1 S at 1.50 Å, 3 Na at 2.34–2.73 Å
O ×1; neighbours 1 S at 1.48 Å, 2 Na at 2.30–2.41 Å
O ×1; neighbours 1 S at 1.45 Å, 2 Na at 2.62–3.01 Å
O ×1; neighbours 1 S at 1.50 Å, 3 Na at 2.35–2.50 Å
O ×1; neighbours 1 S at 1.50 Å, 3 Na at 2.30–2.49 Å
O ×1; neighbours 1 S at 1.50 Å, 3 Na at 2.27–3.01 Å
O ×1; neighbours 1 S at 1.46 Å, 2 Na at 2.27–2.54 Å
O ×1; neighbours 1 S at 1.50 Å, 2 Na at 2.26–2.31 Å
O ×1; neighbours 1 S at 1.50 Å, 2 Na at 2.32–2.35 Å
Volume 135.5 Å³ per formula unit, formation energy -1234 kJ/mol

---

### Na2SO5
Space group P1 (No. 1), 16 atoms in the conventional cell
Cell: a = 5.856 Å, b = 6.027 Å, c = 7.267 Å, α = 94.95 °, β = 103.99 °, γ = 99.50 °
Na ×1; neighbours 6 O at 2.32–2.68 Å
Na ×1; neighbours 6 O at 2.28–2.59 Å
Na ×1; neighbours 7 O at 2.30–2.75 Å
Na ×1; neighbours 7 O at 2.36–2.96 Å
S ×1; neighbours 3 O at 1.47–1.70 Å
S ×1; neighbours 3 O at 1.53 Å
O ×1; neighbours 2 O at 1.40–1.52 Å, 3 Na at 2.42–2.88 Å
O ×1; neighbours 1 O at 1.20 Å, 2 Na at 2.68–2.75 Å
O ×1; neighbours 1 S at 1.47 Å, 2 Na at 2.35–2.37 Å
O ×1; neighbours 1 S at 1.53 Å, 3 Na at 2.32–2.46 Å
O ×1; neighbours 1 O at 1.40 Å, 3 Na at 2.28–2.33 Å
O ×1; neighbours 1 S at 1.53 Å, 3 Na at 2.31–2.41 Å
O ×1; neighbours 1 S at 1.53 Å, 3 Na at 2.40–2.43 Å
O ×1; neighbours 1 S at 1.50 Å, 3 Na at 2.46–2.59 Å
O ×1; neighbours 1 O at 1.20 Å, 2 Na at 2.64–2.83 Å
O ×1; neighbours 1 O at 1.52 Å, 1 S at 1.70 Å, 2 Na at 2.48–2.96 Å
Volume 121.7 Å³ per formula unit, formation energy -979 kJ/mol

* * *

## Mixtures of solids and their lowest-energy products at 0 K

Na2O + Fe2O3 → 2 NaFeO2
Formation energies (eV): Na2O -4.29; Fe2O3 -8.61; NaFeO2 -7.31.
ΔE = 2×(-7.31) − 1×(-4.29) − 1×(-8.61) = -1.72 ± 0.13 eV

2 Sb2O5 + Cu → 2 SbO2 + CuSb2O6
Formation energies (eV): Sb2O5 -10.55; Cu 0.00; SbO2 -4.78; CuSb2O6 -13.22.
ΔE = 2×(-4.78) + 1×(-13.22) − 2×(-10.55) − 1×(0.00) = -1.68 ± 0.3 eV

3 TiI4 + 4 Ce → 3 Ti + 4 CeI3
Formation energies (eV): TiI4 -4.020; Ce 0.000; Ti 0.000; CeI3 -6.807.
ΔE = 3×(0.000) + 4×(-6.807) − 3×(-4.020) − 4×(0.000) ≈ -15.17 ± 0.4 eV

MoS2 + Tm2S3: no products of lower energy found

3 PF5 + 5 Ti → 3 P + 5 TiF3
Formation energies (eV): PF5 -16.811; Ti 0.000; P 0.000; TiF3 -14.366.
ΔE = 3×(0.000) + 5×(-14.366) − 3×(-16.811) − 5×(0.000) ≈ -21.40 ± 0.5 eV

3 ThO2 + 4 Sc → 3 Th + 2 Sc2O3
Formation energies (eV): ThO2 -12.791; Sc 0.000; Th 0.000; Sc2O3 -19.925.
ΔE = 3×(0.000) + 2×(-19.925) − 3×(-12.791) − 4×(0.000) ≈ -1.48 ± 0.3 eV

Dy2Se3 + 3 Ca → 2 Dy + 3 CaSe
Formation energies (eV): Dy2Se3 -10.854; Ca 0.000; Dy 0.000; CaSe -4.628.
ΔE = 2×(0.000) + 3×(-4.628) − 1×(-10.854) − 3×(0.000) ≈ -3.03 ± 0.3 eV

4 Sm2Te3 + 4 Tl2Te3 → 5 SmTe3 + Tl5Te3 + 3 SmTlTe2
Formation energies (eV): Sm2Te3 -8.409; Tl2Te3 -0.842; SmTe3 -4.517; Tl5Te3 -2.086; SmTlTe2 -4.741.
ΔE = 5×(-4.517) + 1×(-2.086) + 3×(-4.741) − 4×(-8.409) − 4×(-0.842) ≈ -1.89 ± 1.2 eV

UF6 + BeF2: no products of lower energy found

CO2 + 2 Mg → C + 2 MgO
Formation energies (eV): CO2 -4.43; Mg 0.00; C 0.00; MgO -6.26.
ΔE = 1×(0.00) + 2×(-6.26) − 1×(-4.43) − 2×(0.00) = -8.09 ± 0.1 eV

* * *

## Relaxed crystal structures (±0.9 kcal/mol per atom)

NaTeO3
Space group Pm-3m (No. 221), 5 atoms in the conventional cell
Cell: a = 4.007 Å
Na ×1 at 0.0000 0.0000 0.0000
Te ×1 at 0.5000 0.5000 0.5000
O ×3 at 0.5000 0.5000 0.0000
Volume 64.3 Å³ per formula unit, formation energy -148 kcal/mol
Same arrangement of atoms: EuAuO3, RbUO3, CsOsO3, AcCrO3

Na2TiTeO6
Space group R3 (No. 146), 30 atoms in the conventional cell
Cell: a = 5.198 Å, c = 15.641 Å
Na ×3 at 0.3333 0.6667 0.5244
Na ×3 at 0.6667 0.3333 0.4713
Ti ×3 at 0.0000 0.0000 0.6565
Te ×3 at 0.0000 0.0000 0.3409
O ×9 at 0.0592 0.3373 0.4039
O ×9 at 0.9399 0.6500 0.5983
Volume 122.0 Å³ per formula unit, formation energy -499 kcal/mol

NaVTeO5
Space group P2_1/c (No. 14), 32 atoms in the conventional cell
Cell: a = 5.813 Å, b = 11.300 Å, c = 6.785 Å, β = 102.77 °
Na ×4 at 0.8190 0.7090 0.8151
V ×4 at 0.3250 0.8793 0.5884
Te ×4 at 0.7593 0.0606 0.9042
O ×4 at 0.8748 0.9073 0.9816
O ×4 at 0.4367 0.9882 0.7755
O ×4 at 0.1365 0.7926 0.6705
O ×4 at 0.1606 0.5540 0.8542
O ×4 at 0.5412 0.7015 0.0414
Volume 108.7 Å³ per formula unit, formation energy -357 kcal/mol

Na6W6TeO46
Space group P-1 (No. 2), 59 atoms in the conventional cell
Cell: a = 9.056 Å, b = 9.634 Å, c = 11.982 Å, α = 98.12 °, β = 107.79 °, γ = 115.63 °
Na ×2 at 0.7139 0.5494 0.0062
Na ×2 at 0.4905 0.1381 0.1274
Na ×2 at 0.4462 0.6734 0.3890
Te ×1 at 0.0000 0.0000 0.0000
W ×2 at 0.1546 0.0672 0.3038
W ×2 at 0.1314 0.7756 0.1175
W ×2 at 0.0093 0.7205 0.8162
O ×2 at 0.9588 0.8687 0.1080
O ×2 at 0.1647 0.1799 0.1471
O ×2 at 0.1735 0.9365 0.9956
O ×2 at 0.9715 0.1240 0.2677
O ×2 at 0.2892 0.9830 0.2417
O ×2 at 0.0751 0.9293 0.3766
O ×2 at 0.3388 0.2398 0.4203
O ×2 at 0.3186 0.7343 0.1238
O ×2 at 0.0279 0.6542 0.1918
O ×2 at 0.2023 0.7157 0.8271
O ×2 at 0.9717 0.6388 0.9541
O ×2 at 0.8300 0.5460 0.7008
O ×2 at 0.5807 0.3861 0.3017
O ×2 at 0.4341 0.0938 0.9061
O ×2 at 0.6499 0.1409 0.5300
O ×2 at 0.4345 0.5014 0.7199
O ×2 at 0.5479 0.6856 0.9974
O ×2 at 0.6088 0.7985 0.1072
O ×2 at 0.3325 0.8807 0.5708
O ×2 at 0.0624 0.3419 0.5096
O ×2 at 0.5921 0.3353 0.8207
O ×2 at 0.9695 0.5932 0.4143
O ×2 at 0.3585 0.0184 0.6202
Volume 850.7 Å³ per formula unit, formation energy -1575 kcal/mol

Na2Zn2Te3O9
Space group P-1 (No. 2), 32 atoms in the conventional cell
Cell: a = 7.881 Å, b = 8.200 Å, c = 8.521 Å, α = 83.84 °, β = 76.29 °, γ = 67.62 °
Na ×2 at 0.1855 0.9994 0.5049
Na ×2 at 0.9947 0.9047 0.1620
Zn ×2 at 0.3523 0.2901 0.7230
Zn ×2 at 0.3115 0.6102 0.9535
Te ×2 at 0.4610 0.9309 0.8348
Te ×2 at 0.7004 0.4416 0.6229
Te ×2 at 0.9708 0.6666 0.8154
O ×2 at 0.4094 0.1469 0.9334
O ×2 at 0.0283 0.6703 0.0151
O ×2 at 0.6015 0.2752 0.5968
O ×2 at 0.9597 0.8813 0.7199
O ×2 at 0.2314 0.5406 0.7352
O ×2 at 0.2628 0.8662 0.9430
O ×2 at 0.6727 0.9266 0.3216
O ×2 at 0.4113 0.5095 0.1528
O ×2 at 0.9395 0.2940 0.6292
Volume 247.3 Å³ per formula unit, formation energy -546 kcal/mol

NaThTi2O6
Space group P4/mmm (No. 123), 10 atoms in the conventional cell
Cell: a = 3.873 Å, c = 7.756 Å
Na ×1 at 0.0000 0.0000 0.0000
Th ×1 at 0.0000 0.0000 0.5000
Ti ×2 at 0.5000 0.5000 0.2435
O ×4 at 0.5000 0.0000 0.2837
O ×1 at 0.5000 0.5000 0.0000
O ×1 at 0.5000 0.5000 0.5000
Volume 116.4 Å³ per formula unit, formation energy -759 kcal/mol
Same arrangement of atoms: BaCe2EuO6, KThTi2O6, BaSrFe2O6, KNaBi2O6

* * *

## Mixtures of solids and their lowest-energy products at 0 K

Na2O + 3 Ta2O5 ⟶ 2 NaTa3O8   -84 ± 9 kcal/mol
NiI2 + 2 Tl ⟶ Ni + 2 TlI   -36 ± 2 kcal/mol